Lowest-energy products of mixtures of solids, 0 K (calculated, from a machine-learned potential)

Np2O5 + K2O ⟶ NpO2 + K2NpO4   -3.71 ± 0.17 eV
EuN + In: no products of lower energy found
ReF7 + CdF2: no products of lower energy found
SiBr4 + FeBr2: no products of lower energy found
Hg2Cl2 + ErCl3: no products of lower energy found
3 AgCl + Al ⟶ 3 Ag + AlCl3   -3.40 ± 0.14 eV


3 Np2O5 + 2 Rh -> 6 NpO2 + Rh2O3   −274 ± 40 kJ/mol
In2S3 + 2 Sm -> 2 In + Sm2S3   −794 ± 20 kJ/mol
FeCl2 + Os: no products of lower energy found
3 MnO + 14 Ga -> 3 MnGa4 + Ga2O3   −165 ± 40 kJ/mol
LuN + Cr: no products of lower energy found
CuBr2 + CeBr3: no products of lower energy found
Sr3N2 + 2 Zn3N2 -> 3 SrZn2N2   −285 ± 50 kJ/mol
MnS + Os: no products of lower energy found
Tl2O3 + ZnO: no products of lower energy found
Ce2Te3 + EuTe: no products of lower energy found